## Crystal structures (calculated, ±3 kJ/mol per atom)

Y3TaO7
Space group C222_1 (No. 20), 44 atoms in the conventional cell
Cell: a = 7.438 Å, b = 10.449 Å, c = 7.418 Å
Y ×8 at 0.7672 0.7675 0.7437; neighbours 7 O at 2.19–2.45 Å
Y ×4 at 0.4741 0.0000 0.5000; neighbours 8 O at 2.30–2.88 Å
Ta ×4 at 0.9983 0.0000 0.5000; neighbours 6 O at 1.93–2.01 Å
O ×4 at 0.5000 0.5672 0.2500; neighbours 2 Ta at 1.98 Å, 2 Y at 2.45 Å
O ×4 at 0.5000 0.1387 0.7500; neighbours 4 Y at 2.19–2.36 Å
O ×4 at 0.5000 0.1292 0.2500; neighbours 4 Y at 2.26–2.30 Å
O ×8 at 0.2039 0.8769 0.4746; neighbours 1 Ta at 2.01 Å, 3 Y at 2.26–2.39 Å
O ×8 at 0.1850 0.8725 0.0395; neighbours 1 Ta at 1.93 Å, 3 Y at 2.26–2.88 Å
Volume 144.1 Å³ per formula unit, formation energy -4027 kJ/mol

---

YTa3O9
Space group P1 (No. 1), 26 atoms in the conventional cell
Cell: a = 5.389 Å, b = 8.699 Å, c = 8.737 Å, α = 102.39 °, β = 107.94 °, γ = 107.64 °
Y ×1 at 0.6796 0.3699 0.0005; neighbours 11 O at 2.29–3.20 Å
Y ×1 at 0.3495 0.6965 0.0001; neighbours 10 O at 2.33–3.14 Å
Ta ×1 at 0.6700 0.5862 0.7377; neighbours 6 O at 1.87–2.14 Å
Ta ×1 at 0.6848 0.0950 0.2529; neighbours 6 O at 1.88–2.06 Å
Ta ×1 at 0.0187 0.7650 0.2693; neighbours 6 O at 1.88–2.14 Å
Ta ×1 at 0.3461 0.9267 0.7516; neighbours 6 O at 1.88–2.06 Å
Ta ×1 at 0.9864 0.2445 0.7407; neighbours 6 O at 1.89–2.06 Å
Ta ×1 at 0.3261 0.4165 0.2523; neighbours 6 O at 1.91–2.03 Å
O ×1 at 0.6899 0.0524 0.7423; neighbours 2 Ta at 1.88–1.94 Å, 1 Y at 3.20 Å
O ×1 at 0.5078 0.5052 0.4961; neighbours 2 Ta at 1.89–1.91 Å
O ×1 at 0.4699 0.9821 0.0010; neighbours 2 Ta at 1.97–1.99 Å, 1 Y at 2.37 Å
O ×1 at 0.9005 0.6421 0.0020; neighbours 2 Ta at 2.12–2.14 Å, 3 Y at 2.30–3.14 Å
O ×1 at 0.2615 0.1311 0.7926; neighbours 2 Ta at 1.95–2.01 Å, 1 Y at 2.39 Å
O ×1 at 0.1035 0.5565 0.2609; neighbours 2 Ta at 1.96–1.99 Å, 1 Y at 2.45 Å
O ×1 at 0.5190 0.7519 0.7846; neighbours 2 Ta at 1.89–2.04 Å, 1 Y at 2.41 Å
O ×1 at 0.0267 0.2213 0.2423; neighbours 2 Ta at 1.88–1.92 Å, 1 Y at 3.14 Å
O ×1 at 0.3485 0.4524 0.8115; neighbours 2 Ta at 2.02–2.14 Å, 2 Y at 2.39–2.43 Å
O ×1 at 0.0870 0.3403 0.9986; neighbours 2 Ta at 2.03–2.06 Å, 3 Y at 2.29–3.12 Å
O ×1 at 0.1212 0.8383 0.5071; neighbours 2 Ta at 1.88–1.94 Å
O ×1 at 0.8596 0.1734 0.5000; neighbours 2 Ta at 1.89–1.93 Å
O ×1 at 0.5450 0.2718 0.2161; neighbours 2 Ta at 1.95–2.01 Å, 1 Y at 2.44 Å
O ×1 at 0.7544 0.3777 0.7414; neighbours 2 Ta at 1.95–2.00 Å, 1 Y at 2.43 Å
O ×1 at 0.0270 0.7294 0.7590; neighbours 2 Ta at 1.87–2.06 Å, 1 Y at 2.42 Å
O ×1 at 0.7952 0.8920 0.2095; neighbours 2 Ta at 1.90–2.03 Å, 1 Y at 2.34 Å
O ×1 at 0.5975 0.5764 0.1866; neighbours 2 Ta at 2.01–2.14 Å, 2 Y at 2.39 Å
O ×1 at 0.3523 0.9031 0.2573; neighbours 2 Ta at 1.88–2.06 Å, 1 Y at 2.55 Å
Volume 174.6 Å³ per formula unit, formation energy -4091 kJ/mol

---

Y11Ta5O28
Space group P-1 (No. 2), 44 atoms in the conventional cell
Cell: a = 6.361 Å, b = 7.273 Å, c = 12.849 Å, α = 73.61 °, β = 80.46 °, γ = 89.85 °
Y ×2 at 0.7206 0.8773 0.2447; neighbours 7 O at 2.26–2.37 Å
Y ×1 at 0.5000 0.0000 0.0000; neighbours 8 O at 2.13–2.57 Å
Y ×2 at 0.7804 0.3728 0.2512; neighbours 7 O at 2.17–2.43 Å
Y ×1 at 0.5000 0.5000 0.5000; neighbours 8 O at 2.29–2.60 Å
Y ×2 at 0.0118 0.7509 0.0041; neighbours 8 O at 2.24–2.91 Å
Y ×1 at 0.5000 0.0000 0.5000; neighbours 8 O at 2.30–2.57 Å
Y ×2 at 0.9803 0.7407 0.5178; neighbours 7 O at 2.20–2.42 Å
Ta ×1 at 0.5000 0.5000 0.0000; neighbours 6 O at 1.94–2.05 Å
Ta ×2 at 0.7567 0.8930 0.7442; neighbours 6 O at 1.94–2.07 Å
Ta ×2 at 0.2433 0.6372 0.2566; neighbours 6 O at 1.94–2.12 Å
O ×2 at 0.6198 0.0958 0.8082; neighbours 2 Ta at 2.01 Å, 2 Y at 2.36 Å
O ×2 at 0.8554 0.6422 0.7146; neighbours 2 Ta at 2.04 Å, 2 Y at 2.42 Å
O ×2 at 0.6324 0.7433 0.9055; neighbours 2 Ta at 1.94–2.07 Å, 2 Y at 2.57–2.91 Å
O ×2 at 0.6496 0.3401 0.9120; neighbours 2 Ta at 1.98–2.12 Å, 2 Y at 2.53–2.57 Å
O ×2 at 0.7056 0.2846 0.4301; neighbours 4 Y at 2.17–2.32 Å
O ×2 at 0.6984 0.7839 0.4297; neighbours 4 Y at 2.25–2.30 Å
O ×2 at 0.2262 0.5267 0.9332; neighbours 1 Ta at 2.05 Å, 3 Y at 2.28–2.40 Å
O ×2 at 0.2006 0.0309 0.9455; neighbours 4 Y at 2.13–2.31 Å
O ×2 at 0.5353 0.1266 0.2897; neighbours 1 Ta at 1.99 Å, 3 Y at 2.27–2.57 Å
O ×2 at 0.0276 0.8733 0.8046; neighbours 1 Ta at 1.99 Å, 3 Y at 2.30–2.45 Å
O ×2 at 0.0303 0.3226 0.8007; neighbours 1 Ta at 1.99 Å, 3 Y at 2.26–2.39 Å
O ×2 at 0.5354 0.5823 0.2869; neighbours 1 Ta at 1.98 Å, 3 Y at 2.26–2.60 Å
O ×2 at 0.1663 0.0142 0.4150; neighbours 1 Ta at 1.94 Å, 3 Y at 2.26–2.53 Å
O ×2 at 0.1684 0.5684 0.4158; neighbours 1 Ta at 1.94 Å, 3 Y at 2.26–2.51 Å
Volume 561.8 Å³ per formula unit, formation energy -15679 kJ/mol

---

Y11Ta5O28
Space group P1 (No. 1), 44 atoms in the conventional cell
Cell: a = 6.359 Å, b = 7.279 Å, c = 12.851 Å, α = 73.58 °, β = 80.49 °, γ = 89.84 °
Y ×1 at 0.2798 0.1220 0.2555; neighbours 7 O at 2.26–2.37 Å
Y ×1 at 0.5000 0.0173 0.5007; neighbours 8 O at 2.13–2.75 Å
Y ×1 at 0.2200 0.6268 0.2492; neighbours 7 O at 2.18–2.42 Å
Y ×1 at 0.4998 0.9985 0.0020; neighbours 8 O at 2.30–2.63 Å
Y ×1 at 0.0155 0.7514 0.5052; neighbours 8 O at 2.23–3.01 Å
Y ×1 at 0.9905 0.2489 0.4964; neighbours 8 O at 2.24–2.84 Å
Y ×1 at 0.5003 0.5001 0.9990; neighbours 8 O at 2.29–2.65 Å
Y ×1 at 0.7803 0.3734 0.7514; neighbours 7 O at 2.17–2.42 Å
Y ×1 at 0.0197 0.2582 0.9823; neighbours 7 O at 2.20–2.42 Å
Y ×1 at 0.7205 0.8780 0.7447; neighbours 7 O at 2.26–2.37 Å
Y ×1 at 0.9807 0.7404 0.0178; neighbours 7 O at 2.20–2.41 Å
Ta ×1 at 0.5004 0.5027 0.5002; neighbours 6 O at 1.91–2.06 Å
Ta ×1 at 0.2436 0.6374 0.7570; neighbours 6 O at 1.94–2.11 Å
Ta ×1 at 0.7572 0.8933 0.2436; neighbours 6 O at 1.94–2.05 Å
Ta ×1 at 0.7574 0.3616 0.2438; neighbours 6 O at 1.94–2.13 Å
Ta ×1 at 0.2431 0.1066 0.7555; neighbours 6 O at 1.94–2.09 Å
O ×1 at 0.3798 0.9031 0.6921; neighbours 2 Ta at 2.01 Å, 2 Y at 2.36 Å
O ×1 at 0.1449 0.3571 0.7852; neighbours 2 Ta at 2.04 Å, 2 Y at 2.42 Å
O ×1 at 0.3512 0.6558 0.5897; neighbours 2 Ta at 1.95–2.11 Å, 2 Y at 2.56–2.66 Å
O ×1 at 0.3625 0.2532 0.5911; neighbours 2 Ta at 1.98–2.09 Å, 2 Y at 2.42–2.84 Å
O ×1 at 0.2947 0.7129 0.0701; neighbours 4 Y at 2.18–2.32 Å
O ×1 at 0.3014 0.2166 0.0704; neighbours 4 Y at 2.25–2.30 Å
O ×1 at 0.7721 0.4746 0.5671; neighbours 1 Ta at 2.04 Å, 3 Y at 2.28–2.42 Å
O ×1 at 0.7995 0.9673 0.5542; neighbours 4 Y at 2.13–2.32 Å
O ×1 at 0.4646 0.4162 0.2156; neighbours 1 Ta at 1.97 Å, 3 Y at 2.26–2.65 Å
O ×1 at 0.9700 0.6770 0.6997; neighbours 1 Ta at 1.99 Å, 3 Y at 2.27–2.39 Å
O ×1 at 0.6518 0.3378 0.4137; neighbours 2 Ta at 2.00–2.13 Å, 2 Y at 2.41–2.56 Å
O ×1 at 0.6272 0.7383 0.4009; neighbours 2 Ta at 1.91–2.05 Å, 2 Y at 2.75–3.01 Å
O ×1 at 0.9711 0.1263 0.6956; neighbours 1 Ta at 2.00 Å, 3 Y at 2.29–2.44 Å
O ×1 at 0.4648 0.8760 0.2073; neighbours 1 Ta at 2.00 Å, 3 Y at 2.28–2.51 Å
O ×1 at 0.8565 0.6425 0.2140; neighbours 2 Ta at 2.04 Å, 2 Y at 2.41 Å
O ×1 at 0.6210 0.0948 0.3088; neighbours 2 Ta at 2.01 Å, 2 Y at 2.36 Å
O ×1 at 0.0311 0.3230 0.3010; neighbours 1 Ta at 1.99 Å, 3 Y at 2.27–2.39 Å
O ×1 at 0.5355 0.5828 0.7885; neighbours 1 Ta at 1.98 Å, 3 Y at 2.26–2.57 Å
O ×1 at 0.5354 0.1299 0.7868; neighbours 1 Ta at 1.98 Å, 3 Y at 2.26–2.63 Å
O ×1 at 0.8300 0.4304 0.0843; neighbours 1 Ta at 1.94 Å, 3 Y at 2.27–2.51 Å
O ×1 at 0.0265 0.8737 0.3051; neighbours 1 Ta at 1.99 Å, 3 Y at 2.30–2.46 Å
O ×1 at 0.8353 0.9847 0.0844; neighbours 1 Ta at 1.94 Å, 3 Y at 2.26–2.52 Å
O ×1 at 0.2015 0.0306 0.4455; neighbours 4 Y at 2.13–2.31 Å
O ×1 at 0.7053 0.2835 0.9301; neighbours 4 Y at 2.17–2.32 Å
O ×1 at 0.6982 0.7854 0.9297; neighbours 4 Y at 2.25–2.30 Å
O ×1 at 0.2241 0.5278 0.4337; neighbours 1 Ta at 2.06 Å, 3 Y at 2.28–2.38 Å
O ×1 at 0.1681 0.0143 0.9150; neighbours 1 Ta at 1.94 Å, 3 Y at 2.27–2.53 Å
O ×1 at 0.1673 0.5680 0.9160; neighbours 1 Ta at 1.94 Å, 3 Y at 2.26–2.51 Å
Volume 562.1 Å³ per formula unit, formation energy -15679 kJ/mol

---

Y11Ta5O28
Space group C2/m (No. 12), 88 atoms in the conventional cell
Cell: a = 24.650 Å, b = 7.275 Å, c = 6.357 Å, β = 99.85 °
Y ×4 at 0.6224 0.5000 0.7796; neighbours 7 O at 2.26–2.36 Å
Y ×2 at 0.0000 0.0000 0.0000; neighbours 8 O at 2.12–2.55 Å
Y ×4 at 0.6257 0.0000 0.7196; neighbours 7 O at 2.17–2.42 Å
Y ×4 at 0.7500 0.7500 0.0000; neighbours 8 O at 2.30–2.59 Å
Y ×4 at 0.0000 0.2467 0.5000; neighbours 8 O at 2.24–2.72 Å
Y ×4 at 0.7589 0.5000 0.5197; neighbours 7 O at 2.20–2.42 Å
Ta ×2 at 0.0000 0.5000 0.0000; neighbours 6 O at 1.96–2.05 Å
Ta ×8 at 0.8720 0.2342 0.7431; neighbours 6 O at 1.94–2.10 Å
O ×4 at 0.9041 0.0000 0.8801; neighbours 2 Ta at 2.01 Å, 2 Y at 2.36 Å
O ×4 at 0.8574 0.5000 0.6447; neighbours 2 Ta at 2.05 Å, 2 Y at 2.42 Å
O ×8 at 0.9547 0.2997 0.8573; neighbours 2 Ta at 1.96–2.10 Å, 2 Y at 2.55–2.72 Å
O ×4 at 0.7151 0.0000 0.7947; neighbours 4 Y at 2.17–2.32 Å
O ×4 at 0.7149 0.5000 0.8018; neighbours 4 Y at 2.25–2.30 Å
O ×4 at 0.9663 0.5000 0.2732; neighbours 1 Ta at 2.05 Å, 3 Y at 2.27–2.40 Å
O ×4 at 0.9727 0.0000 0.2995; neighbours 4 Y at 2.12–2.31 Å
O ×8 at 0.6440 0.2270 0.9648; neighbours 1 Ta at 1.98 Å, 3 Y at 2.26–2.59 Å
O ×8 at 0.9013 0.2236 0.4704; neighbours 1 Ta at 1.99 Å, 3 Y at 2.28–2.41 Å
O ×8 at 0.7077 0.2772 0.3328; neighbours 1 Ta at 1.94 Å, 3 Y at 2.26–2.52 Å
Volume 561.6 Å³ per formula unit, formation energy -15679 kJ/mol

---

YbTaO3
Space group Pm-3m (No. 221), 5 atoms in the conventional cell
Cell: a = 3.991 Å
Yb ×1 at 0.0000 0.0000 0.0000; neighbours 12 O at 2.82 Å
Ta ×1 at 0.5000 0.5000 0.5000; neighbours 6 O at 2.00 Å
O ×3 at 0.5000 0.5000 0.0000; neighbours 2 Ta at 2.00 Å, 4 Yb at 2.82 Å
Volume 63.6 Å³ per formula unit, formation energy -1433 kJ/mol

---

ZnTa2O6
Space group Pbcn (No. 60), 36 atoms in the conventional cell
Cell: a = 4.694 Å, b = 17.058 Å, c = 5.046 Å
Ta ×4 at 0.0000 0.0562 0.2500; neighbours 6 O at 1.93–2.07 Å
Ta ×4 at 0.5000 0.7798 0.7500; neighbours 6 O at 1.92–2.04 Å
Zn ×4 at 0.5000 0.8979 0.2500; neighbours 6 O at 1.97–2.33 Å
O ×8 at 0.2611 0.2102 0.9258; neighbours 2 Ta at 1.92–1.99 Å, 1 Zn at 2.33 Å
O ×8 at 0.2693 0.1292 0.4013; neighbours 2 Ta at 1.93–2.04 Å, 1 Zn at 2.12 Å
O ×8 at 0.2811 0.5350 0.9292; neighbours 2 Ta at 1.95–2.07 Å, 1 Zn at 1.97 Å
Volume 101.0 Å³ per formula unit, formation energy -2454 kJ/mol

---

Zn4Ta2O9
Space group P-3c1 (No. 165), 30 atoms in the conventional cell
Cell: a = 5.166 Å, c = 14.102 Å
Ta ×4 at 0.0000 0.0000 0.1410; neighbours 6 O at 1.89–2.13 Å
Zn ×4 at 0.3333 0.6667 0.0167; neighbours 6 O at 2.06–2.17 Å
Zn ×4 at 0.3333 0.6667 0.3016; neighbours 6 O at 2.00–2.30 Å
O ×6 at 0.0000 0.7148 0.7500; neighbours 2 Zn at 2.00 Å, 2 Ta at 2.13 Å
O ×12 at 0.0236 0.6815 0.4156; neighbours 1 Ta at 1.89 Å, 3 Zn at 2.06–2.30 Å
Volume 163.0 Å³ per formula unit, formation energy -3479 kJ/mol